# Relaxed crystal structure (computed, ±0.05 eV per atom)

BaSn3
Space group P6_3/mmc (No. 194), 8 atoms in the conventional cell
Cell: a = 7.199 Å, c = 5.444 Å
Ba ×2 at 0.3333 0.6667 0.2500; neighbours 12 Sn at 3.61 Å, 6 Ba at 4.97 Å
Sn ×6 at 0.2817 0.1408 0.2500; neighbours 6 Sn at 3.04–3.24 Å, 4 Ba at 3.61 Å
Volume 122.2 Å³ per formula unit, formation energy -2.19 eV per formula unit